Crystal structures (computed, from a machine-learned potential, ±0.7 kcal/mol per atom)

Mg14CuSiO16
Space group P4mm (No. 99), 32 atoms in the conventional cell
Cell: a = 8.359 Å, c = 4.264 Å
Mg ×2 at 0.5000 0.0000 0.0031; neighbours 6 O at 1.94–2.23 Å
Mg ×4 at 0.2459 0.0000 0.5027; neighbours 6 O at 2.06–2.14 Å
Mg ×4 at 0.2486 0.5000 0.5029; neighbours 6 O at 2.07–2.14 Å
Mg ×4 at 0.2440 0.2440 0.0021; neighbours 6 O at 2.05–2.15 Å
Cu ×1 at 0.0000 0.0000 0.0029; neighbours 6 O at 2.13–2.24 Å
Si ×1 at 0.5000 0.5000 0.0147; neighbours 5 O at 1.66–1.95 Å
O ×4 at 0.0000 0.2677 0.0028; neighbours 5 Mg at 1.94–2.14 Å, 1 Cu at 2.24 Å
O ×4 at 0.5000 0.2673 0.0020; neighbours 1 Si at 1.95 Å, 5 Mg at 2.13–2.23 Å
O ×4 at 0.2520 0.2520 0.5029; neighbours 6 Mg at 2.07–2.14 Å
O ×1 at 0.0000 0.0000 0.5028; neighbours 4 Mg at 2.06 Å, 2 Cu at 2.13 Å
O ×2 at 0.5000 0.0000 0.5034; neighbours 6 Mg at 2.08–2.13 Å
O ×1 at 0.5000 0.5000 0.4039; neighbours 1 Si at 1.66 Å, 4 Mg at 2.14 Å
Volume 297.9 Å³ per formula unit, formation energy -2095 kcal/mol

MgCu4Sm4O10
Space group P1 (No. 1), 19 atoms in the conventional cell
Cell: a = 5.362 Å, b = 5.583 Å, c = 8.673 Å, α = 107.88 °, β = 107.51 °, γ = 90.87 °
Sm ×1 at 0.5851 0.1032 0.1997; neighbours 7 O at 2.30–2.63 Å
Sm ×1 at 0.3596 0.8550 0.7673; neighbours 8 O at 2.24–3.22 Å
Sm ×1 at 0.0723 0.5921 0.2361; neighbours 8 O at 2.24–3.26 Å
Sm ×1 at 0.8890 0.4100 0.7989; neighbours 7 O at 2.27–2.63 Å
Mg ×1 at 0.5658 0.5068 0.4922; neighbours 6 O at 2.05–2.15 Å
Cu ×1 at 0.9921 0.9882 0.9980; neighbours 4 O at 1.93–1.98 Å
Cu ×1 at 0.4916 0.4875 0.0048; neighbours 5 O at 1.94–2.34 Å
Cu ×1 at 0.1907 0.1480 0.4980; neighbours 4 O at 2.08–2.14 Å
Cu ×1 at 0.8215 0.9240 0.5455; neighbours 3 O at 1.83–2.43 Å
O ×1 at 0.2266 0.2106 0.9544; neighbours 2 Cu at 1.94 Å, 4 Sm at 2.42–3.04 Å
O ×1 at 0.2453 0.7387 0.0243; neighbours 2 Cu at 1.95–1.98 Å, 4 Sm at 2.47–2.73 Å
O ×1 at 0.7279 0.2191 0.9733; neighbours 2 Cu at 1.94–1.98 Å, 4 Sm at 2.43–2.72 Å
O ×1 at 0.7567 0.7593 0.0331; neighbours 2 Cu at 1.93–1.97 Å, 4 Sm at 2.40–2.82 Å
O ×1 at 0.2485 0.2572 0.3003; neighbours 1 Cu at 2.09 Å, 1 Mg at 2.10 Å, 2 Sm at 2.25–2.30 Å
O ×1 at 0.9055 0.7324 0.6923; neighbours 1 Cu at 1.86 Å, 1 Mg at 2.15 Å, 3 Sm at 2.27–3.22 Å
O ×1 at 0.6960 0.5447 0.2953; neighbours 1 Mg at 2.09 Å, 3 Sm at 2.26–3.26 Å, 2 Cu at 2.34–2.43 Å
O ×1 at 0.4514 0.4516 0.6912; neighbours 1 Mg at 2.10 Å, 1 Cu at 2.10 Å, 2 Sm at 2.25–2.29 Å
O ×1 at 0.7956 0.2159 0.4895; neighbours 2 Cu at 1.83–2.14 Å, 1 Mg at 2.05 Å, 2 Sm at 2.30–2.45 Å
O ×1 at 0.3444 0.8080 0.4984; neighbours 1 Mg at 2.07 Å, 1 Cu at 2.08 Å, 2 Sm at 2.24 Å
Volume 234.0 Å³ per formula unit, formation energy -1051 kcal/mol

MgCu2Sm2O6
Space group P1 (No. 1), 11 atoms in the conventional cell
Cell: a = 5.192 Å, b = 5.672 Å, c = 5.812 Å, α = 85.23 °, β = 64.88 °, γ = 65.77 °
Sm ×1 at 0.4649 0.8393 0.2127; neighbours 7 O at 2.26–2.82 Å
Sm ×1 at 0.6252 0.1784 0.6146; neighbours 7 O at 2.30–2.67 Å
Mg ×1 at 0.2135 0.4880 0.1581; neighbours 4 O at 1.91–1.99 Å
Cu ×1 at 0.0383 0.0013 0.9203; neighbours 4 O at 1.89–2.04 Å
Cu ×1 at 0.9717 0.5057 0.6770; neighbours 4 O at 1.89–1.99 Å
O ×1 at 0.5538 0.5258 0.8660; neighbours 1 Cu at 1.93 Å, 1 Mg at 1.94 Å, 2 Sm at 2.36–2.56 Å
O ×1 at 0.1513 0.1317 0.5781; neighbours 2 Cu at 1.96–1.99 Å, 3 Sm at 2.31–2.67 Å
O ×1 at 0.8351 0.8432 0.8257; neighbours 2 Cu at 1.89 Å, 2 Sm at 2.26–2.31 Å
O ×1 at 0.2123 0.1905 0.0273; neighbours 1 Mg at 1.91 Å, 1 Cu at 1.93 Å, 2 Sm at 2.35–2.43 Å
O ×1 at 0.8943 0.8551 0.2615; neighbours 1 Mg at 1.99 Å, 1 Cu at 2.04 Å, 3 Sm at 2.37–2.82 Å
O ×1 at 0.3772 0.4908 0.4086; neighbours 1 Mg at 1.98 Å, 1 Cu at 1.99 Å, 2 Sm at 2.30 Å
Volume 140.4 Å³ per formula unit, formation energy -615 kcal/mol

MgCu2Sn2O8
Space group P2_1/c (No. 14), 52 atoms in the conventional cell
Cell: a = 6.144 Å, b = 8.558 Å, c = 11.867 Å, β = 91.43 °
Mg ×4 at 0.3985 0.8515 0.5308; neighbours 6 O at 2.00–2.23 Å
Cu ×4 at 0.7512 0.8023 0.3395; neighbours 4 O at 1.79–1.88 Å
Cu ×4 at 0.1243 0.9192 0.1056; neighbours 5 O at 1.82–2.32 Å
Sn ×4 at 0.4059 0.5412 0.3419; neighbours 5 O at 1.94–2.44 Å
Sn ×4 at 0.9353 0.9355 0.6496; neighbours 5 O at 1.92–2.26 Å
O ×4 at 0.4711 0.7418 0.8766; neighbours 1 Cu at 1.83 Å, 1 Sn at 1.94 Å, 1 Mg at 2.06 Å
O ×4 at 0.8428 0.9741 0.0730; neighbours 2 Cu at 1.82–2.32 Å, 1 Sn at 1.94 Å
O ×4 at 0.3043 0.4461 0.9575; neighbours 1 Sn at 1.92 Å, 2 Mg at 2.00–2.02 Å
O ×4 at 0.4119 0.8636 0.1097; neighbours 1 Cu at 1.83 Å, 1 Sn at 1.97 Å, 1 Mg at 2.07 Å
O ×4 at 0.9724 0.1608 0.6955; neighbours 1 Cu at 1.79 Å, 1 Sn at 2.01 Å
O ×4 at 0.2145 0.0951 0.1990; neighbours 2 Cu at 1.84–1.94 Å, 2 Sn at 2.06–2.44 Å
O ×4 at 0.7073 0.4823 0.8174; neighbours 1 Cu at 1.88 Å, 2 Sn at 2.01–2.26 Å, 1 Mg at 2.23 Å
O ×4 at 0.0781 0.7221 0.0530; neighbours 1 Cu at 1.82 Å, 1 Sn at 1.99 Å, 1 Mg at 2.09 Å
Volume 155.9 Å³ per formula unit, formation energy -413 kcal/mol

Mg14CuSnO16
Space group Pmmm (No. 47), 32 atoms in the conventional cell
Cell: a = 4.234 Å, b = 8.545 Å, c = 8.551 Å
Mg ×1 at 0.5000 0.0000 0.0000; neighbours 6 O at 1.99–2.16 Å
Mg ×1 at 0.5000 0.5000 0.0000; neighbours 6 O at 2.04–2.12 Å
Mg ×2 at 0.0000 0.7670 0.5000; neighbours 6 O at 1.99–2.28 Å
Mg ×2 at 0.0000 0.7537 0.0000; neighbours 6 O at 2.10–2.17 Å
Mg ×2 at 0.0000 0.0000 0.2512; neighbours 6 O at 2.12–2.15 Å
Mg ×2 at 0.0000 0.5000 0.2388; neighbours 6 O at 2.04–2.23 Å
Mg ×4 at 0.5000 0.7602 0.2460; neighbours 6 O at 2.05–2.22 Å
Cu ×1 at 0.5000 0.0000 0.5000; neighbours 6 O at 2.12–2.29 Å
Sn ×1 at 0.5000 0.5000 0.5000; neighbours 6 O at 2.12–2.23 Å
O ×2 at 0.5000 0.0000 0.2323; neighbours 5 Mg at 1.99–2.12 Å, 1 Cu at 2.29 Å
O ×2 at 0.5000 0.5000 0.2391; neighbours 5 Mg at 2.04–2.22 Å, 1 Sn at 2.23 Å
O ×4 at 0.0000 0.7490 0.2512; neighbours 6 Mg at 2.12–2.15 Å
O ×1 at 0.0000 0.0000 0.5000; neighbours 4 Mg at 1.99–2.13 Å, 2 Cu at 2.12 Å
O ×1 at 0.0000 0.5000 0.5000; neighbours 2 Sn at 2.12 Å, 4 Mg at 2.23–2.28 Å
O ×1 at 0.0000 0.0000 0.0000; neighbours 6 Mg at 2.10–2.15 Å
O ×1 at 0.0000 0.5000 0.0000; neighbours 6 Mg at 2.04–2.17 Å
O ×2 at 0.5000 0.7483 0.5000; neighbours 1 Sn at 2.12 Å, 4 Mg at 2.12–2.17 Å, 1 Cu at 2.15 Å
O ×2 at 0.5000 0.7477 0.0000; neighbours 6 Mg at 2.11–2.16 Å
Volume 309.4 Å³ per formula unit, formation energy -2055 kcal/mol

Mg6CuSnO8
Space group P4/mmm (No. 123), 16 atoms in the conventional cell
Cell: a = 4.280 Å, c = 8.803 Å
Mg ×1 at 0.0000 0.0000 0.5000; neighbours 6 O at 2.03–2.14 Å
Mg ×1 at 0.5000 0.5000 0.5000; neighbours 6 O at 2.11–2.14 Å
Mg ×4 at 0.5000 0.0000 0.7379; neighbours 6 O at 2.09–2.31 Å
Cu ×1 at 0.0000 0.0000 0.0000; neighbours 6 O at 2.14–2.37 Å
Sn ×1 at 0.5000 0.5000 0.0000; neighbours 6 O at 2.14–2.30 Å
O ×2 at 0.0000 0.0000 0.7304; neighbours 5 Mg at 2.03–2.14 Å, 1 Cu at 2.37 Å
O ×2 at 0.5000 0.5000 0.7392; neighbours 5 Mg at 2.11–2.14 Å, 1 Sn at 2.30 Å
O ×2 at 0.5000 0.0000 0.0000; neighbours 2 Sn at 2.14 Å, 2 Cu at 2.14 Å, 2 Mg at 2.31 Å
O ×2 at 0.5000 0.0000 0.5000; neighbours 6 Mg at 2.09–2.14 Å
Volume 161.3 Å³ per formula unit, formation energy -917 kcal/mol